# Relaxed crystal structures (calculated, ±0.05 eV/atom)

### KLiMg6
Space group Amm2 (No. 38), 16 atoms in the conventional cell
Cell: a = 5.213 Å, b = 6.661 Å, c = 12.083 Å
K ×2 at 0.0000 0.5000 0.3134; neighbours 2 Li at 3.29 Å, 10 Mg at 3.35–3.54 Å
Li ×2 at 0.5000 0.5000 0.1479; neighbours 8 Mg at 3.04–3.35 Å, 2 K at 3.29 Å
Mg ×4 at 0.0000 0.2414 0.0743; neighbours 7 Mg at 3.12–3.44 Å, 2 Li at 3.25 Å, 2 K at 3.36–3.54 Å
Mg ×2 at 0.0000 0.0000 0.3439; neighbours 8 Mg at 3.24–3.28 Å, 2 K at 3.35 Å
Mg ×4 at 0.5000 0.7620 0.4335; neighbours 1 Li at 3.04 Å, 8 Mg at 3.12–3.49 Å, 2 K at 3.46 Å
Mg ×2 at 0.5000 0.0000 0.1791; neighbours 10 Mg at 3.28–3.46 Å, 2 Li at 3.35 Å
Volume 209.8 Å³ per formula unit, formation energy 0.155 eV/atom

---

### KLiMg14
Space group P-6m2 (No. 187), 16 atoms in the conventional cell
Cell: a = 6.532 Å, c = 10.497 Å
K ×1 at 0.0000 0.0000 0.0000; neighbours 12 Mg at 3.27–3.36 Å
Li ×1 at 0.0000 0.0000 0.5000; neighbours 12 Mg at 3.13–3.27 Å
Mg ×3 at 0.0087 0.5044 0.0000; neighbours 10 Mg at 3.18–3.35 Å, 2 K at 3.27 Å
Mg ×3 at 0.9956 0.4978 0.5000; neighbours 10 Mg at 3.12–3.31 Å, 2 Li at 3.27 Å
Mg ×6 at 0.1691 0.8309 0.2636; neighbours 10 Mg at 3.12–3.33 Å, 1 Li at 3.13 Å, 1 K at 3.36 Å
Mg ×2 at 0.6667 0.3333 0.2437; neighbours 12 Mg at 3.21–3.27 Å
Volume 387.8 Å³ per formula unit, formation energy 0.093 eV/atom
Same arrangement of atoms: Mg14CuBi, Mg14NbV, Mg14ZnSi, NaMg14Mn

---

### KLiMg14O15
Space group Pmm2 (No. 25), 31 atoms in the conventional cell
Cell: a = 4.282 Å, b = 8.576 Å, c = 8.343 Å
K ×1 at 0.5000 0.5000 0.9294; neighbours 9 O at 2.21–3.30 Å
Li ×1 at 0.5000 0.0000 0.0166; neighbours 6 O at 1.99–2.35 Å
Mg ×1 at 0.5000 0.5000 0.4764; neighbours 5 O at 1.89–2.17 Å
Mg ×1 at 0.5000 0.0000 0.4977; neighbours 6 O at 1.94–2.28 Å
Mg ×2 at 0.0000 0.7610 0.0056; neighbours 6 O at 2.05–2.24 Å
Mg ×2 at 0.0000 0.7483 0.5026; neighbours 6 O at 2.06–2.16 Å
Mg ×1 at 0.0000 0.5000 0.7537; neighbours 4 O at 1.98–2.05 Å
Mg ×1 at 0.0000 0.0000 0.7594; neighbours 6 O at 2.01–2.24 Å
Mg ×1 at 0.0000 0.5000 0.2321; neighbours 6 O at 1.96–2.37 Å
Mg ×1 at 0.0000 0.0000 0.2467; neighbours 6 O at 2.06–2.17 Å
Mg ×2 at 0.5000 0.7836 0.7616; neighbours 5 O at 1.87–2.18 Å
Mg ×2 at 0.5000 0.7507 0.2376; neighbours 6 O at 2.01–2.35 Å
O ×1 at 0.5000 0.0000 0.7347; neighbours 5 Mg at 1.87–2.15 Å, 1 Li at 2.35 Å
O ×1 at 0.5000 0.5000 0.2503; neighbours 5 Mg at 1.89–2.15 Å, 1 K at 2.68 Å
O ×1 at 0.5000 0.0000 0.2646; neighbours 5 Mg at 1.94–2.15 Å, 1 Li at 2.07 Å
O ×2 at 0.0000 0.7385 0.7545; neighbours 6 Mg at 2.05–2.24 Å, 2 K at 3.30 Å
O ×2 at 0.0000 0.7483 0.2555; neighbours 6 Mg at 2.06–2.16 Å
O ×1 at 0.0000 0.5000 0.9967; neighbours 4 Mg at 1.96–2.24 Å, 2 K at 2.21 Å
O ×1 at 0.0000 0.0000 0.9997; neighbours 4 Mg at 2.01–2.06 Å, 2 Li at 2.15 Å
O ×1 at 0.0000 0.5000 0.5166; neighbours 6 Mg at 1.98–2.37 Å
O ×1 at 0.0000 0.0000 0.5072; neighbours 6 Mg at 2.10–2.17 Å
O ×2 at 0.5000 0.7692 0.9977; neighbours 4 Mg at 1.97–2.14 Å, 1 Li at 1.99 Å, 1 K at 2.38 Å
O ×2 at 0.5000 0.7348 0.5190; neighbours 6 Mg at 2.04–2.35 Å
Volume 306.4 Å³ per formula unit, formation energy -2.767 eV/atom

---

### KLiMg14O15
Space group Pmm2 (No. 25), 31 atoms in the conventional cell
Cell: a = 4.333 Å, b = 8.460 Å, c = 8.498 Å
K ×1 at 0.5000 0.5000 0.0099; neighbours 6 O at 2.17–2.40 Å
Li ×1 at 0.5000 0.0000 0.0251; neighbours 5 O at 1.88–2.18 Å
Mg ×1 at 0.5000 0.5000 0.5015; neighbours 6 O at 1.89–2.25 Å
Mg ×1 at 0.5000 0.0000 0.4785; neighbours 5 O at 1.91–2.19 Å
Mg ×2 at 0.0000 0.2422 0.9946; neighbours 6 O at 2.05–2.18 Å
Mg ×2 at 0.0000 0.2474 0.5021; neighbours 6 O at 2.09–2.17 Å
Mg ×1 at 0.0000 0.5000 0.7503; neighbours 6 O at 2.02–2.19 Å
Mg ×1 at 0.0000 0.0000 0.7626; neighbours 4 O at 1.96–2.09 Å
Mg ×1 at 0.0000 0.5000 0.2528; neighbours 6 O at 2.13–2.25 Å
Mg ×1 at 0.0000 0.0000 0.2322; neighbours 6 O at 2.03–2.41 Å
Mg ×2 at 0.5000 0.2721 0.7554; neighbours 5 O at 1.94–2.18 Å
Mg ×2 at 0.5000 0.2462 0.2408; neighbours 6 O at 2.09–2.32 Å
O ×1 at 0.5000 0.5000 0.7272; neighbours 5 Mg at 1.92–2.18 Å, 1 K at 2.40 Å
O ×1 at 0.5000 0.5000 0.2793; neighbours 5 Mg at 1.89–2.18 Å, 1 K at 2.29 Å
O ×1 at 0.5000 0.0000 0.2536; neighbours 5 Mg at 1.91–2.17 Å, 1 Li at 1.94 Å
O ×2 at 0.0000 0.2417 0.7476; neighbours 6 Mg at 2.05–2.19 Å
O ×2 at 0.0000 0.2478 0.2497; neighbours 6 Mg at 2.10–2.17 Å
O ×1 at 0.0000 0.5000 0.9883; neighbours 4 Mg at 2.02–2.25 Å, 2 K at 2.17 Å
O ×1 at 0.0000 0.0000 0.9932; neighbours 4 Mg at 1.96–2.05 Å, 2 Li at 2.18 Å
O ×1 at 0.0000 0.5000 0.5038; neighbours 6 Mg at 2.09–2.17 Å
O ×1 at 0.0000 0.0000 0.5163; neighbours 6 Mg at 2.09–2.41 Å
O ×2 at 0.5000 0.2182 0.9839; neighbours 1 Li at 1.88 Å, 4 Mg at 1.99–2.20 Å, 1 K at 2.39 Å
O ×2 at 0.5000 0.2348 0.5133; neighbours 6 Mg at 2.01–2.32 Å
Volume 311.5 Å³ per formula unit, formation energy -2.756 eV/atom

---

### KLiMg14O15
Space group Pmm2 (No. 25), 31 atoms in the conventional cell
Cell: a = 4.316 Å, b = 8.450 Å, c = 8.599 Å
K ×1 at 0.5000 0.0000 0.0156; neighbours 6 O at 2.18–2.46 Å
Li ×1 at 0.5000 0.5000 0.4756; neighbours 5 O at 1.92–2.18 Å
Mg ×1 at 0.5000 0.5000 0.0261; neighbours 5 O at 1.90–2.18 Å
Mg ×1 at 0.5000 0.0000 0.5043; neighbours 6 O at 1.91–2.16 Å
Mg ×2 at 0.0000 0.7480 0.9907; neighbours 6 O at 2.10–2.22 Å
Mg ×2 at 0.0000 0.7429 0.5046; neighbours 6 O at 2.05–2.20 Å
Mg ×1 at 0.0000 0.0000 0.7469; neighbours 6 O at 2.00–2.20 Å
Mg ×1 at 0.0000 0.5000 0.7478; neighbours 4 O at 2.02–2.11 Å
Mg ×1 at 0.0000 0.0000 0.2612; neighbours 6 O at 2.10–2.43 Å
Mg ×1 at 0.0000 0.5000 0.2592; neighbours 6 O at 2.11–2.29 Å
Mg ×2 at 0.5000 0.7722 0.7440; neighbours 5 O at 1.93–2.18 Å
Mg ×2 at 0.5000 0.7492 0.2701; neighbours 5 O at 2.05–2.17 Å
O ×1 at 0.5000 0.0000 0.7293; neighbours 5 Mg at 1.93–2.16 Å, 1 K at 2.46 Å
O ×1 at 0.5000 0.0000 0.2825; neighbours 5 Mg at 1.91–2.17 Å, 1 K at 2.30 Å
O ×1 at 0.5000 0.5000 0.2528; neighbours 1 Li at 1.92 Å, 5 Mg at 1.95–2.16 Å
O ×2 at 0.0000 0.7393 0.7448; neighbours 6 Mg at 2.02–2.20 Å
O ×2 at 0.0000 0.7496 0.2492; neighbours 6 Mg at 2.11–2.22 Å
O ×1 at 0.0000 0.0000 0.9791; neighbours 4 Mg at 2.00–2.43 Å, 2 K at 2.18 Å
O ×1 at 0.0000 0.5000 0.9933; neighbours 6 Mg at 2.10–2.29 Å
O ×1 at 0.0000 0.0000 0.5049; neighbours 6 Mg at 2.08–2.17 Å
O ×1 at 0.0000 0.5000 0.5099; neighbours 4 Mg at 2.05–2.16 Å, 2 Li at 2.18 Å
O ×2 at 0.5000 0.7167 0.9686; neighbours 4 Mg at 1.90–2.18 Å, 1 K at 2.43 Å
O ×2 at 0.5000 0.7446 0.5087; neighbours 5 Mg at 2.04–2.16 Å, 1 Li at 2.09 Å
Volume 313.6 Å³ per formula unit, formation energy -2.773 eV/atom

---

### KLiMg14O15
Space group Pmm2 (No. 25), 31 atoms in the conventional cell
Cell: a = 4.291 Å, b = 8.649 Å, c = 8.261 Å
K ×1 at 0.5000 0.0000 0.9309; neighbours 9 O at 2.21–3.31 Å
Li ×1 at 0.5000 0.5000 0.4952; neighbours 6 O at 1.97–2.37 Å
Mg ×1 at 0.5000 0.5000 0.0106; neighbours 6 O at 1.99–2.15 Å
Mg ×1 at 0.5000 0.0000 0.4760; neighbours 5 O at 1.89–2.17 Å
Mg ×2 at 0.0000 0.2537 0.0062; neighbours 6 O at 2.06–2.20 Å
Mg ×2 at 0.0000 0.2531 0.5026; neighbours 6 O at 2.05–2.19 Å
Mg ×1 at 0.0000 0.0000 0.7490; neighbours 4 O at 1.96–2.06 Å
Mg ×1 at 0.0000 0.5000 0.7501; neighbours 6 O at 1.99–2.27 Å
Mg ×1 at 0.0000 0.0000 0.2373; neighbours 6 O at 1.99–2.27 Å
Mg ×1 at 0.0000 0.5000 0.2620; neighbours 6 O at 2.04–2.17 Å
Mg ×2 at 0.5000 0.2828 0.7504; neighbours 5 O at 1.88–2.18 Å
Mg ×2 at 0.5000 0.2504 0.2484; neighbours 6 O at 2.08–2.23 Å
O ×1 at 0.5000 0.5000 0.7530; neighbours 5 Mg at 1.88–2.15 Å, 1 Li at 2.13 Å
O ×1 at 0.5000 0.0000 0.2475; neighbours 5 Mg at 1.89–2.17 Å, 1 K at 2.62 Å
O ×1 at 0.5000 0.5000 0.2561; neighbours 1 Li at 1.97 Å, 5 Mg at 2.03–2.16 Å
O ×2 at 0.0000 0.2377 0.7550; neighbours 6 Mg at 2.06–2.27 Å, 2 K at 3.31 Å
O ×2 at 0.0000 0.2486 0.2550; neighbours 6 Mg at 2.05–2.17 Å
O ×1 at 0.0000 0.0000 0.9967; neighbours 4 Mg at 1.99–2.20 Å, 2 K at 2.21 Å
O ×1 at 0.0000 0.5000 0.0006; neighbours 6 Mg at 2.07–2.16 Å
O ×1 at 0.0000 0.0000 0.5120; neighbours 6 Mg at 1.96–2.27 Å
O ×1 at 0.0000 0.5000 0.5087; neighbours 4 Mg at 1.99–2.14 Å, 2 Li at 2.15 Å
O ×2 at 0.5000 0.2701 0.9974; neighbours 5 Mg at 1.99–2.15 Å, 1 K at 2.40 Å
O ×2 at 0.5000 0.2267 0.5173; neighbours 5 Mg at 1.99–2.23 Å, 1 Li at 2.37 Å
Volume 306.6 Å³ per formula unit, formation energy -2.785 eV/atom

---

### K2Li3MnO4
Space group P2_1/c (No. 14), 40 atoms in the conventional cell
Cell: a = 5.449 Å, b = 8.766 Å, c = 10.789 Å, β = 108.34 °
K ×4 at 0.7178 0.2242 0.1057; neighbours 7 O at 2.60–3.20 Å
K ×4 at 0.7019 0.4912 0.3604; neighbours 8 O at 2.74–3.35 Å
Li ×4 at 0.9046 0.9641 0.2944; neighbours 4 O at 1.94–2.18 Å
Li ×4 at 0.6179 0.7360 0.2009; neighbours 4 O at 1.92–2.18 Å
Li ×4 at 0.3815 0.5057 0.0738; neighbours 4 O at 1.92–2.00 Å
Mn ×4 at 0.9073 0.7079 0.0586; neighbours 4 O at 1.87–1.93 Å
O ×4 at 0.7963 0.8940 0.1105; neighbours 1 Mn at 1.88 Å, 2 Li at 1.98–2.10 Å, 5 K at 2.77–3.20 Å
O ×4 at 0.7485 0.5374 0.1178; neighbours 4 Li at 1.92–2.18 Å, 1 Mn at 1.93 Å, 2 K at 2.74 Å
O ×4 at 0.7470 0.8072 0.3778; neighbours 1 Mn at 1.87 Å, 3 Li at 1.92–2.00 Å, 4 K at 2.69–3.35 Å
O ×4 at 0.7433 0.1728 0.3466; neighbours 1 Mn at 1.88 Å, 3 Li at 1.93–2.18 Å, 4 K at 2.60–3.16 Å
Volume 122.3 Å³ per formula unit, formation energy -1.900 eV/atom

---

### K8Li3Mn4O16
Space group P1 (No. 1), 31 atoms in the conventional cell
Cell: a = 5.559 Å, b = 8.015 Å, c = 10.839 Å, α = 85.92 °, β = 88.55 °, γ = 89.79 °
K ×1 at 0.7451 0.9902 0.8112; neighbours 8 O at 2.58–3.28 Å
K ×1 at 0.7392 0.2533 0.3324; neighbours 8 O at 2.76–3.23 Å
K ×1 at 0.7870 0.4333 0.6493; neighbours 7 O at 2.64–3.29 Å
K ×1 at 0.2644 0.2569 0.8492; neighbours 7 O at 2.70–2.90 Å
K ×1 at 0.7240 0.7489 0.1487; neighbours 8 O at 2.69–3.46 Å
K ×1 at 0.2289 0.5451 0.3445; neighbours 6 O at 2.57–3.03 Å
K ×1 at 0.2590 0.7585 0.6621; neighbours 8 O at 2.73–3.37 Å
K ×1 at 0.2408 0.0140 0.2142; neighbours 8 O at 2.65–3.53 Å
Li ×1 at 0.6801 0.5371 0.9280; neighbours 4 O at 1.87–2.08 Å
Li ×1 at 0.8703 0.0193 0.5417; neighbours 4 O at 1.87–2.10 Å
Li ×1 at 0.3084 0.4655 0.0706; neighbours 4 O at 1.88–2.05 Å
Mn ×1 at 0.7998 0.2671 0.0470; neighbours 4 O at 1.66–1.72 Å
Mn ×1 at 0.6946 0.7684 0.4468; neighbours 4 O at 1.65–1.69 Å
Mn ×1 at 0.3078 0.2189 0.5520; neighbours 4 O at 1.68–1.70 Å
Mn ×1 at 0.1893 0.7373 0.9563; neighbours 4 O at 1.66–1.72 Å
O ×1 at 0.8995 0.7139 0.9173; neighbours 1 Mn at 1.69 Å, 1 Li at 1.87 Å, 3 K at 2.58–3.37 Å
O ×1 at 0.7725 0.3057 0.8902; neighbours 1 Mn at 1.72 Å, 1 Li at 1.99 Å, 4 K at 2.73–2.90 Å
O ×1 at 0.8627 0.9180 0.3732; neighbours 1 Mn at 1.67 Å, 1 Li at 2.05 Å, 3 K at 2.76–2.99 Å
O ×1 at 0.7574 0.5797 0.3979; neighbours 1 Mn at 1.67 Å, 5 K at 2.69–3.03 Å
O ×1 at 0.7558 0.7763 0.5979; neighbours 1 Mn at 1.69 Å, 1 Li at 2.10 Å, 4 K at 2.77–2.97 Å
O ×1 at 0.5984 0.1583 0.5727; neighbours 1 Mn at 1.70 Å, 1 Li at 1.91 Å, 3 K at 2.64–2.96 Å
O ×1 at 0.6945 0.0816 0.1011; neighbours 1 Mn at 1.66 Å, 5 K at 2.69–3.33 Å
O ×1 at 0.3516 0.5785 0.8962; neighbours 1 Mn at 1.71 Å, 2 Li at 1.89–2.05 Å, 2 K at 2.71–2.88 Å
O ×1 at 0.6357 0.4258 0.1068; neighbours 1 Mn at 1.72 Å, 2 Li at 1.89–2.08 Å, 2 K at 2.71–2.79 Å
O ×1 at 0.2909 0.9227 0.9012; neighbours 1 Mn at 1.66 Å, 5 K at 2.70–3.53 Å
O ×1 at 0.4098 0.8127 0.4214; neighbours 1 Mn at 1.65 Å, 4 K at 2.57–3.46 Å
O ×1 at 0.2366 0.2239 0.4017; neighbours 1 Mn at 1.68 Å, 4 K at 2.61–2.89 Å
O ×1 at 0.2799 0.4152 0.5997; neighbours 1 Mn at 1.70 Å, 5 K at 2.78–2.91 Å
O ×1 at 0.1161 0.0920 0.6398; neighbours 1 Mn at 1.70 Å, 1 Li at 1.87 Å, 4 K at 2.78–3.29 Å
O ×1 at 0.2188 0.6992 0.1131; neighbours 1 Mn at 1.72 Å, 1 Li at 2.02 Å, 4 K at 2.72–2.88 Å
O ×1 at 0.0878 0.2884 0.0891; neighbours 1 Mn at 1.69 Å, 1 Li at 1.88 Å, 3 K at 2.65–3.23 Å
Volume 481.6 Å³ per formula unit, formation energy -1.837 eV/atom